Relaxed crystal structure (calculated, machine-learned potential, ±0.05 eV/atom)

### EuAu2Pb
Space group Fm-3m (No. 225), 16 atoms in the conventional cell
Cell: a = 7.164 Å
Eu ×4; neighbours 8 Au at 3.10 Å, 6 Pb at 3.58 Å
Pb ×4; neighbours 8 Au at 3.10 Å, 6 Eu at 3.58 Å
Au ×8; neighbours 4 Pb at 3.10 Å, 4 Eu at 3.10 Å
Volume 91.9 Å³ per formula unit, formation energy -0.461 eV/atom
Same arrangement of atoms: LiHoIn2, YCdHg2, LaErIn2, TbTmHg2